# Crystal structures of ErVO4 (computed, machine-learned potential, ±4 kJ/mol)

A) I4_1/a, 69.2 Å³ per formula unit, energy above the lowest 10.0 kJ/mol
   Er: 8 O at 2.33–2.36 Å
   V: 4 O at 1.72 Å
   O: 1 V at 1.72 Å, 2 Er at 2.33–2.36 Å
B) I4_1/amd, 78.3 Å³ per formula unit, energy above the lowest 0.0 kJ/mol
   Er: 8 O at 2.28–2.41 Å
   V: 4 O at 1.71 Å
   O: 1 V at 1.71 Å, 2 Er at 2.28–2.41 Å